Crystal structures (calculated, ±0.05 eV per atom)

### Mn12O7F17
Space group P1 (No. 1), 36 atoms in the conventional cell
Cell: a = 4.677 Å, b = 5.645 Å, c = 15.568 Å, α = 90.53 °, β = 90.58 °, γ = 93.60 °
Mn ×1 at 0.0127 0.8333 0.5869
Mn ×1 at 0.0352 0.1761 0.7547
Mn ×1 at 0.9907 0.8368 0.9151
Mn ×1 at 0.0232 0.8484 0.2585
Mn ×1 at 0.9979 0.1642 0.4204
Mn ×1 at 0.0202 0.1668 0.0949
Mn ×1 at 0.4967 0.6828 0.4028
Mn ×1 at 0.5277 0.6729 0.0734
Mn ×1 at 0.4984 0.6395 0.7413
Mn ×1 at 0.4981 0.3289 0.9168
Mn ×1 at 0.5146 0.3710 0.5898
Mn ×1 at 0.4933 0.3485 0.2499
O ×1 at 0.2205 0.8759 0.3610
O ×1 at 0.2196 0.0987 0.8734
O ×1 at 0.2497 0.1052 0.2063
O ×1 at 0.2754 0.4128 0.6827
O ×1 at 0.7322 0.5950 0.9581
O ×1 at 0.7268 0.6092 0.6455
O ×1 at 0.7109 0.6224 0.3043
F ×1 at 0.2561 0.9056 0.6966
F ×1 at 0.1975 0.8676 0.0265
F ×1 at 0.2563 0.1385 0.5327
F ×1 at 0.2549 0.6023 0.8450
F ×1 at 0.2780 0.6338 0.5104
F ×1 at 0.2636 0.3849 0.3557
F ×1 at 0.2565 0.5922 0.1863
F ×1 at 0.2731 0.3804 0.0184
F ×1 at 0.6962 0.3480 0.8089
F ×1 at 0.7175 0.4122 0.4771
F ×1 at 0.7126 0.3821 0.1395
F ×1 at 0.7688 0.8567 0.8039
F ×1 at 0.7588 0.8982 0.4786
F ×1 at 0.7832 0.1190 0.6392
F ×1 at 0.7427 0.0855 0.9829
F ×1 at 0.7899 0.8758 0.1536
F ×1 at 0.7505 0.1288 0.3087
Volume 410.2 Å³ per formula unit, formation energy -92.33 eV per formula unit

### Co10FeN8
Space group C2/m (No. 12), 38 atoms in the conventional cell
Cell: a = 13.989 Å, b = 3.924 Å, c = 6.228 Å, β = 106.15 °
Fe ×2 at 0.5000 0.0000 0.0000
Co ×4 at 0.2268 0.0000 0.6412
Co ×4 at 0.0370 0.0000 0.7356
Co ×4 at 0.3150 0.0000 0.0923
Co ×4 at 0.4021 0.0000 0.5238
Co ×4 at 0.3614 0.5000 0.8194
N ×4 at 0.0984 0.0000 0.4486
N ×4 at 0.1792 0.0000 0.9015
N ×4 at 0.3618 0.0000 0.8096
N ×4 at 0.0457 0.5000 0.7318
Volume 164.2 Å³ per formula unit, formation energy 4.91 eV per formula unit

Crystal structures (±0.05 eV/atom)

LiCrP4O12
Space group C2/c (No. 15), 72 atoms in the conventional cell
Cell: a = 13.873 Å, b = 7.631 Å, c = 9.529 Å, β = 111.74 °
Li ×4 at 0.0000 0.0000 0.5000; neighbours 4 O at 2.04–2.14 Å
Cr ×4 at 0.0000 0.3873 0.2500; neighbours 6 O at 1.94–1.99 Å
P ×8 at 0.3482 0.9522 0.9060; neighbours 4 O at 1.48–1.59 Å
P ×8 at 0.3382 0.3272 0.8481; neighbours 4 O at 1.47–1.59 Å
O ×8 at 0.4412 0.3014 0.8313; neighbours 1 P at 1.51 Å, 1 Cr at 1.95 Å, 1 Li at 2.14 Å
O ×8 at 0.3794 0.8862 0.0626; neighbours 1 P at 1.48 Å, 1 Cr at 1.94 Å
O ×8 at 0.2480 0.8459 0.8138; neighbours 2 P at 1.57 Å
O ×8 at 0.3056 0.1465 0.9003; neighbours 2 P at 1.59 Å
O ×8 at 0.0734 0.5590 0.1675; neighbours 1 P at 1.50 Å, 1 Cr at 1.99 Å
O ×8 at 0.1554 0.9724 0.5476; neighbours 1 P at 1.47 Å, 1 Li at 2.04 Å
Volume 234.3 Å³ per formula unit, formation energy -2.429 eV/atom

Er2AgZn
Space group Fm-3m (No. 225), 16 atoms in the conventional cell
Cell: a = 7.085 Å
Er ×8 at 0.7500 0.2500 0.2500; neighbours 4 Zn at 3.07 Å, 4 Ag at 3.07 Å, 6 Er at 3.54 Å
Zn ×4 at 0.0000 0.0000 0.0000; neighbours 8 Er at 3.07 Å
Ag ×4 at 0.5000 0.0000 0.0000; neighbours 8 Er at 3.07 Å
Volume 88.9 Å³ per formula unit, formation energy -0.323 eV/atom

Na3Zn2Ta4P9O36
Space group P3c1 (No. 158), 108 atoms in the conventional cell
Cell: a = 8.631 Å, c = 22.005 Å
Na ×2 at 0.6667 0.3333 0.4961; neighbours 6 O at 2.32–2.56 Å
Na ×2 at 0.3333 0.6667 0.8223; neighbours 6 O at 2.31–2.61 Å
Na ×2 at 0.0000 0.0000 0.1658; neighbours 6 O at 2.46–2.59 Å
Ta ×2 at 0.6667 0.3333 0.6496; neighbours 6 O at 1.90–2.05 Å
Ta ×2 at 0.3333 0.6667 0.9759; neighbours 6 O at 1.95–1.98 Å
Ta ×2 at 0.0000 0.0000 0.0204; neighbours 6 O at 1.91–1.97 Å
Ta ×2 at 0.0000 0.0000 0.3076; neighbours 6 O at 1.94–1.98 Å
Zn ×2 at 0.6667 0.3333 0.3573; neighbours 6 O at 1.98–2.13 Å
Zn ×2 at 0.3333 0.6667 0.6869; neighbours 6 O at 2.04 Å
P ×6 at 0.9585 0.3385 0.2546; neighbours 4 O at 1.48–1.59 Å
P ×6 at 0.6208 0.6643 0.5841; neighbours 4 O at 1.47–1.57 Å
P ×6 at 0.2905 0.9991 0.9158; neighbours 4 O at 1.48–1.55 Å
O ×6 at 0.8656 0.3375 0.3111; neighbours 1 P at 1.48 Å, 1 Zn at 1.98 Å
O ×6 at 0.4689 0.3050 0.6963; neighbours 1 P at 1.59 Å, 1 Ta at 1.90 Å
O ×6 at 0.5540 0.7139 0.6380; neighbours 1 P at 1.47 Å, 1 Zn at 2.04 Å
O ×6 at 0.1369 0.6489 0.0253; neighbours 1 P at 1.57 Å, 1 Ta at 1.95 Å
O ×6 at 0.1728 0.9806 0.9714; neighbours 1 P at 1.55 Å, 1 Ta at 1.91 Å
O ×6 at 0.8026 0.9803 0.3592; neighbours 1 P at 1.54 Å, 1 Ta at 1.98 Å
O ×6 at 0.7017 0.1661 0.4207; neighbours 1 P at 1.48 Å, 1 Zn at 2.13 Å, 1 Na at 2.32 Å
O ×6 at 0.6236 0.4878 0.5887; neighbours 1 P at 1.54 Å, 1 Ta at 2.05 Å, 1 Na at 2.56 Å
O ×6 at 0.3644 0.5004 0.7460; neighbours 1 P at 1.48 Å, 1 Zn at 2.05 Å, 1 Na at 2.31 Å
O ×6 at 0.3093 0.8298 0.9184; neighbours 1 P at 1.55 Å, 1 Ta at 1.98 Å, 1 Na at 2.61 Å
O ×6 at 0.9934 0.8123 0.0730; neighbours 1 P at 1.56 Å, 1 Ta at 1.97 Å, 1 Na at 2.59 Å
O ×6 at 0.9778 0.1656 0.2535; neighbours 1 P at 1.58 Å, 1 Ta at 1.94 Å, 1 Na at 2.46 Å
Volume 709.7 Å³ per formula unit, formation energy -2.643 eV/atom